## Crystal structures (calculated, ±0.05 eV per atom)

### Ba2In2S5
Space group Pbca (No. 61), 72 atoms in the conventional cell
Cell: a = 11.749 Å, b = 13.075 Å, c = 12.646 Å
Ba ×8 at 0.7515 0.3074 0.7542; neighbours 8 S at 3.13–3.69 Å
Ba ×8 at 0.5057 0.1932 0.9720; neighbours 8 S at 3.08–3.68 Å
In ×8 at 0.5580 0.5497 0.8019; neighbours 4 S at 2.39–2.50 Å
In ×8 at 0.7731 0.9737 0.0345; neighbours 4 S at 2.42–2.50 Å
S ×8 at 0.7614 0.5430 0.8550; neighbours 2 In at 2.48 Å, 3 Ba at 3.34–3.69 Å
S ×8 at 0.2417 0.2094 0.9875; neighbours 1 In at 2.42 Å, 4 Ba at 3.09–3.32 Å
S ×8 at 0.4322 0.4276 0.8922; neighbours 2 In at 2.45 Å, 2 Ba at 3.23–3.34 Å
S ×8 at 0.0009 0.7243 0.7185; neighbours 1 In at 2.39 Å, 4 Ba at 3.13–3.30 Å
S ×8 at 0.9078 0.9744 0.6230; neighbours 2 In at 2.50 Å, 3 Ba at 3.08–3.32 Å
Volume 242.8 Å³ per formula unit, formation energy -14.37 eV per formula unit

---

### YbPt2Si2
Space group I4/mmm (No. 139), 10 atoms in the conventional cell
Cell: a = 4.121 Å, c = 9.882 Å
Yb ×2 at 0.0000 0.0000 0.0000; neighbours 8 Si at 3.14 Å, 8 Pt at 3.22 Å, 4 Yb at 4.12 Å
Si ×4 at 0.0000 0.0000 0.6181; neighbours 1 Si at 2.33 Å, 4 Pt at 2.44 Å, 4 Yb at 3.14 Å
Pt ×4 at 0.5000 0.0000 0.7500; neighbours 4 Si at 2.44 Å, 4 Pt at 2.91 Å, 4 Yb at 3.22 Å
Volume 83.9 Å³ per formula unit, formation energy -4.45 eV per formula unit

---

### Cs2S
Space group Pnma (No. 62), 12 atoms in the conventional cell
Cell: a = 8.510 Å, b = 5.286 Å, c = 10.303 Å
Cs ×4 at 0.4743 0.7500 0.8257; neighbours 5 S at 3.48–3.96 Å
Cs ×4 at 0.3540 0.7500 0.4261; neighbours 4 S at 3.36–3.44 Å
S ×4 at 0.2557 0.7500 0.1107; neighbours 9 Cs at 3.36–3.96 Å
Volume 115.9 Å³ per formula unit, formation energy -3.74 eV per formula unit